Crystal structures (calculated, from a machine-learned potential, ±0.03 eV/atom)

Zn2Mo3O8
Space group P6_3mc (No. 186), 26 atoms in the conventional cell
Cell: a = 5.737 Å, c = 10.356 Å
Zn ×2; neighbours 6 O at 2.04–2.23 Å
Zn ×2; neighbours 4 O at 1.90 Å
Mo ×6; neighbours 6 O at 1.99–2.06 Å, 2 Mo at 2.60 Å
O ×2; neighbours 3 Mo at 2.06 Å
O ×2; neighbours 1 Zn at 1.90 Å, 3 Mo at 2.05 Å
O ×6; neighbours 2 Zn at 1.90–2.23 Å, 2 Mo at 2.01 Å
O ×6; neighbours 2 Mo at 1.99 Å, 1 Zn at 2.04 Å
Volume 147.6 Å³ per formula unit, formation energy -1.940 eV/atom

ZnMo4O8
Space group Cm (No. 8), 26 atoms in the conventional cell
Cell: a = 14.729 Å, b = 2.784 Å, c = 9.996 Å, β = 132.04 °
Zn ×2; neighbours 4 O at 2.01–2.07 Å
Mo ×2; neighbours 6 O at 2.03–2.13 Å, 4 Mo at 2.57–2.78 Å
Mo ×2; neighbours 6 O at 1.93–2.27 Å, 2 Mo at 2.78 Å
Mo ×2; neighbours 6 O at 1.87–2.21 Å, 2 Mo at 2.78 Å
Mo ×2; neighbours 6 O at 2.03–2.14 Å, 4 Mo at 2.57–2.78 Å
O ×2; neighbours 3 Mo at 1.87–2.07 Å
O ×2; neighbours 3 Mo at 2.00–2.06 Å
O ×2; neighbours 3 Mo at 1.99–2.03 Å
O ×2; neighbours 3 Mo at 1.94–2.09 Å
O ×2; neighbours 3 Mo at 2.03–2.06 Å
O ×2; neighbours 2 Zn at 2.01 Å, 3 Mo at 2.21–2.27 Å
O ×2; neighbours 2 Zn at 2.07 Å, 3 Mo at 2.13 Å
O ×2; neighbours 3 Mo at 1.93–2.04 Å
Volume 152.2 Å³ per formula unit, formation energy -1.726 eV/atom

Crystal structure (±0.03 eV per atom)

Zn2Mo2O5
Space group P2_1/c (No. 14), 18 atoms in the conventional cell
Cell: a = 2.873 Å, b = 12.003 Å, c = 5.714 Å, β = 92.58 °
Zn ×4 at 0.4743 0.1789 0.6457; neighbours 4 O at 2.00–2.02 Å
Mo ×4 at 0.9667 0.4496 0.6865; neighbours 5 O at 1.89–2.13 Å, 3 Mo at 2.47–2.87 Å
O ×2 at 0.0000 0.5000 0.0000; neighbours 2 Mo at 1.89 Å
O ×4 at 0.0100 0.6191 0.6445; neighbours 2 Zn at 2.00 Å, 2 Mo at 2.05 Å
O ×4 at 0.5272 0.8299 0.7076; neighbours 2 Zn at 2.00–2.02 Å, 2 Mo at 2.11 Å
Volume 98.4 Å³ per formula unit, formation energy -14.35 eV per formula unit